# Crystal structures (calculated, ±6 kJ/mol per atom)

### UNiC2
Space group P4/nmm (No. 129), 8 atoms in the conventional cell, origin choice 2
Cell: a = 3.481 Å, c = 7.348 Å
U ×2 at 0.7500 0.7500 0.6789; neighbours 9 C at 2.33–2.72 Å, 4 Ni at 2.93 Å, 8 U at 3.48–3.60 Å
Ni ×2 at 0.7500 0.2500 0.0000; neighbours 4 C at 2.12 Å, 4 Ni at 2.46 Å, 4 U at 2.93 Å
C ×2 at 0.7500 0.7500 0.1641; neighbours 1 C at 1.45 Å, 4 Ni at 2.12 Å, 4 U at 2.72 Å
C ×2 at 0.7500 0.7500 0.3615; neighbours 1 C at 1.45 Å, 5 U at 2.33–2.48 Å
Volume 44.5 Å³ per formula unit, formation energy -105 kJ/mol

### W3Ni3C
Space group Fd-3m (No. 227), 112 atoms in the conventional cell, origin choice 2
Cell: a = 11.005 Å
Ni ×16 at 0.5000 0.7500 0.7500; neighbours 6 Ni at 2.39 Å, 6 W at 2.71 Å
Ni ×32 at 0.7907 0.9593 0.4593; neighbours 6 Ni at 2.39–2.62 Å, 6 W at 2.61–2.68 Å
W ×48 at 0.3750 0.8750 0.5782; neighbours 2 C at 2.13 Å, 6 Ni at 2.61–2.71 Å, 8 W at 2.85–3.16 Å
C ×16 at 0.0000 0.7500 0.7500; neighbours 6 W at 2.13 Å
Volume 83.3 Å³ per formula unit, formation energy -34 kJ/mol

### W6Ni3C
Space group C2/m (No. 12), 160 atoms in the conventional cell
Cell: a = 13.688 Å, b = 7.899 Å, c = 19.354 Å, β = 90.02 °
Ni ×4 at 0.9995 0.5000 0.7065; neighbours 9 W at 2.41–2.94 Å, 3 Ni at 2.59 Å
Ni ×4 at 0.8335 0.0000 0.3739; neighbours 9 W at 2.41–2.92 Å, 3 Ni at 2.61 Å
Ni ×4 at 0.6667 0.5000 0.0404; neighbours 9 W at 2.41–2.93 Å, 3 Ni at 2.62 Å
Ni ×4 at 0.7779 0.5000 0.9301; neighbours 9 W at 2.42–2.87 Å, 3 Ni at 2.62 Å
Ni ×4 at 0.6094 0.0000 0.5973; neighbours 9 W at 2.41–2.93 Å, 3 Ni at 2.59–2.62 Å
Ni ×4 at 0.9445 0.0000 0.2641; neighbours 9 W at 2.42–2.92 Å, 3 Ni at 2.61–2.64 Å
Ni ×8 at 0.6111 0.3332 0.9302; neighbours 9 W at 2.42–2.87 Å, 3 Ni at 2.62–2.64 Å
Ni ×8 at 0.9443 0.3331 0.5968; neighbours 9 W at 2.41–2.87 Å, 3 Ni at 2.61–2.64 Å
Ni ×8 at 0.7776 0.8332 0.2642; neighbours 9 W at 2.42–2.86 Å, 3 Ni at 2.61–2.64 Å
W ×4 at 0.7124 0.0000 0.7262; neighbours 1 C at 2.16 Å, 4 Ni at 2.64–2.94 Å, 10 W at 2.85–3.03 Å
W ×4 at 0.5441 0.5000 0.3978; neighbours 4 Ni at 2.64–2.92 Å, 10 W at 2.88–2.91 Å
W ×4 at 0.8792 0.5000 0.0598; neighbours 1 C at 2.17 Å, 4 Ni at 2.64–2.93 Å, 11 W at 2.85–4.04 Å
W ×4 at 0.9599 0.0000 0.8561; neighbours 2 C at 2.11 Å, 4 Ni at 2.65–2.84 Å, 10 W at 2.84–3.03 Å
W ×4 at 0.7943 0.5000 0.5219; neighbours 2 C at 2.11 Å, 4 Ni at 2.66–2.84 Å, 10 W at 2.84–3.02 Å
W ×4 at 0.6263 0.0000 0.1900; neighbours 2 C at 2.11 Å, 4 Ni at 2.64–2.84 Å, 10 W at 2.84–3.03 Å
W ×8 at 0.8934 0.1791 0.7256; neighbours 1 C at 2.17 Å, 4 Ni at 2.64–2.94 Å, 11 W at 2.83–4.04 Å
W ×8 at 0.7288 0.6823 0.3940; neighbours 1 C at 2.14 Å, 4 Ni at 2.65–2.92 Å, 11 W at 2.85–4.04 Å
W ×8 at 0.5605 0.1815 0.0600; neighbours 1 C at 2.17 Å, 4 Ni at 2.64–2.93 Å, 11 W at 2.85–4.04 Å
W ×8 at 0.7701 0.8104 0.8559; neighbours 2 C at 2.11 Å, 4 Ni at 2.65–2.85 Å, 10 W at 2.84–3.04 Å
W ×8 at 0.6010 0.3199 0.5210; neighbours 1 C at 2.15 Å, 4 Ni at 2.64–2.93 Å, 11 W at 2.84–4.05 Å
W ×8 at 0.9369 0.3104 0.1901; neighbours 2 C at 2.11 Å, 4 Ni at 2.65–2.85 Å, 10 W at 2.83–3.04 Å
W ×4 at 0.6667 0.5000 0.8329; neighbours 6 Ni at 2.42 Å, 12 W at 2.87–3.96 Å
W ×2 at 0.0000 0.5000 0.5000; neighbours 6 Ni at 2.41 Å, 12 W at 2.85–3.94 Å
W ×4 at 0.8331 0.5000 0.6659; neighbours 6 Ni at 2.41–2.42 Å, 12 W at 2.84–3.96 Å
W ×2 at 0.5000 0.5000 0.0000; neighbours 6 Ni at 2.41 Å, 12 W at 2.84–3.96 Å
W ×8 at 0.5829 0.2504 0.6663; neighbours 6 Ni at 2.41–2.42 Å, 12 W at 2.83–3.96 Å
W ×4 at 0.7500 0.7500 0.0000; neighbours 6 Ni at 2.41 Å, 12 W at 2.84–3.96 Å
C ×4 at 0.8335 0.5000 0.1669; neighbours 6 W at 2.11–2.17 Å
C ×4 at 0.7500 0.7500 0.5000; neighbours 6 W at 2.11–2.15 Å
C ×8 at 0.5834 0.2504 0.1674; neighbours 6 W at 2.11–2.17 Å
Volume 130.8 Å³ per formula unit, formation energy -22 kJ/mol

### W3Ni10C3
Space group P6_3/mmc (No. 194), 32 atoms in the conventional cell
Cell: a = 7.346 Å, c = 7.737 Å
Ni ×6 at 0.8906 0.7813 0.7500; neighbours 10 Ni at 2.38–2.70 Å, 2 W at 2.47 Å
Ni ×12 at 0.7985 0.5970 0.4471; neighbours 2 C at 1.98 Å, 9 Ni at 2.60–3.05 Å, 4 W at 2.81–2.84 Å
Ni ×2 at 0.0000 0.0000 0.0000; neighbours 12 Ni at 2.38–2.60 Å
W ×6 at 0.5459 0.0919 0.7500; neighbours 2 C at 2.02 Å, 10 Ni at 2.47–2.84 Å, 4 W at 2.66–4.04 Å
C ×6 at 0.5000 0.0000 0.0000; neighbours 4 Ni at 1.98 Å, 2 W at 2.02 Å
Volume 180.8 Å³ per formula unit, formation energy 217 kJ/mol


YNiC2
Space group Amm2 (No. 38), 8 atoms in the conventional cell
Cell: a = 3.555 Å, b = 4.495 Å, c = 6.004 Å
Y ×2 at 0.0000 0.0000 0.0028; neighbours 8 C at 2.62–2.65 Å, 6 Ni at 2.94 Å, 8 Y at 3.55–4.50 Å
Ni ×2 at 0.5000 0.0000 0.6132; neighbours 4 C at 1.94–1.98 Å, 6 Y at 2.94 Å
C ×4 at 0.5000 0.8480 0.3035; neighbours 1 C at 1.37 Å, 2 Ni at 1.94–1.98 Å, 4 Y at 2.62–2.65 Å
Volume 48.0 Å³ per formula unit, formation energy -167 kJ/mol

---

YbNiC2
Space group Amm2 (No. 38), 8 atoms in the conventional cell
Cell: a = 3.476 Å, b = 4.504 Å, c = 5.995 Å
Yb ×2 at 0.5000 0.5000 0.4978; neighbours 8 C at 2.61 Å, 6 Ni at 2.89–2.93 Å, 8 Yb at 3.48–4.50 Å
Ni ×2 at 0.0000 0.5000 0.1130; neighbours 4 C at 1.94–1.98 Å, 6 Yb at 2.89–2.93 Å
C ×4 at 0.0000 0.6502 0.8022; neighbours 1 C at 1.35 Å, 2 Ni at 1.94–1.98 Å, 4 Yb at 2.61 Å
Volume 46.9 Å³ per formula unit, formation energy -106 kJ/mol

---

Yb4Ni2C5
Space group Pmm2 (No. 25), 11 atoms in the conventional cell
Cell: a = 3.518 Å, b = 11.431 Å, c = 3.665 Å
Yb ×2 at 0.5000 0.7026 0.4947; neighbours 7 C at 2.32–2.58 Å, 2 Ni at 2.82 Å, 11 Yb at 3.43–4.63 Å
Yb ×1 at 0.5000 0.0000 0.7912; neighbours 4 C at 2.60 Å, 8 Ni at 2.83–2.88 Å, 8 Yb at 3.52–4.27 Å
Yb ×1 at 0.0000 0.5000 0.9992; neighbours 6 C at 2.52–2.62 Å, 12 Yb at 3.43–3.66 Å
Ni ×2 at 0.0000 0.8854 0.3020; neighbours 3 C at 1.93–2.10 Å, 1 Ni at 2.62 Å, 6 Yb at 2.82–2.88 Å
C ×2 at 0.0000 0.7295 0.0010; neighbours 1 C at 1.38 Å, 1 Ni at 2.10 Å, 5 Yb at 2.54–2.62 Å
C ×2 at 0.0000 0.8320 0.8025; neighbours 1 C at 1.38 Å, 2 Ni at 1.93 Å, 4 Yb at 2.56–2.60 Å
C ×1 at 0.5000 0.5000 0.5078; neighbours 6 Yb at 2.32–2.56 Å
Volume 147.4 Å³ per formula unit, formation energy -255 kJ/mol

---

NpC
Space group Fm-3m (No. 225), 8 atoms in the conventional cell
Cell: a = 4.972 Å
Np ×4 at 0.5000 0.5000 0.5000; neighbours 6 C at 2.49 Å, 12 Np at 3.52 Å
C ×4 at 0.0000 0.0000 0.0000; neighbours 6 Np at 2.49 Å
Volume 30.7 Å³ per formula unit, formation energy -46 kJ/mol
Same arrangement of atoms: UP, YbSb, CaZn, YSb